Relaxed crystal structures (calculated, ±0.07 eV per atom)

Hg
Space group P-1 (No. 2), 1 atoms in the conventional cell
Cell: a = 2.917 Å, b = 3.093 Å, c = 3.105 Å, α = 60.26 °, β = 80.64 °, γ = 76.68 °
Hg ×1 at 0.0000 0.5000 0.5000
Volume 23.6 Å³ per formula unit, formation energy 0.00 eV per formula unit

---

SmZn3P3
Space group P6_3/mmc (No. 194), 14 atoms in the conventional cell
Cell: a = 4.006 Å, c = 19.848 Å
Sm ×2 at 0.0000 0.0000 0.5000
Zn ×2 at 0.6667 0.3333 0.2500
Zn ×4 at 0.6667 0.3333 0.6291
P ×2 at 0.6667 0.3333 0.7500
P ×4 at 0.3333 0.6667 0.5850
Volume 137.9 Å³ per formula unit, formation energy -5.06 eV per formula unit
Same arrangement of atoms: NdZn3P3, PrZn3P3, YZn3P3, LaZn3P3

---

ThB6
Space group Pm-3m (No. 221), 7 atoms in the conventional cell
Cell: a = 4.097 Å
Th ×1 at 0.5000 0.5000 0.5000
B ×6 at 0.3028 0.0000 0.0000
Volume 68.8 Å³ per formula unit, formation energy -3.23 eV per formula unit
Same arrangement of atoms: GdB6, HoB6, TbB6, DyB6

---

Relaxed crystal structures (±1.2 kcal/mol per atom)

Li5FeO4
Space group P1 (No. 1), 40 atoms in the conventional cell
Cell: a = 5.494 Å, b = 6.628 Å, c = 10.819 Å, α = 89.83 °, β = 78.00 °, γ = 89.75 °
Li ×1; neighbours 4 O at 1.83–2.09 Å
Li ×1; neighbours 4 O at 1.97–2.09 Å
Li ×1; neighbours 4 O at 1.89–2.09 Å
Li ×1; neighbours 4 O at 1.89–2.18 Å
Li ×1; neighbours 4 O at 1.90–2.10 Å
Li ×1; neighbours 4 O at 1.93–2.08 Å
Li ×1; neighbours 4 O at 1.87–2.01 Å
Li ×1; neighbours 4 O at 1.93–1.99 Å
Li ×1; neighbours 4 O at 1.86–2.21 Å
Li ×1; neighbours 4 O at 1.97–2.06 Å
Li ×1; neighbours 4 O at 1.93–2.06 Å
Li ×1; neighbours 4 O at 1.96–2.25 Å
Li ×1; neighbours 4 O at 1.78–2.45 Å
Li ×1; neighbours 4 O at 1.88–2.01 Å
Li ×1; neighbours 4 O at 1.90–2.17 Å
Li ×1; neighbours 4 O at 1.89–2.02 Å
Li ×1; neighbours 4 O at 1.91–2.09 Å
Li ×1; neighbours 4 O at 1.91–2.11 Å
Li ×1; neighbours 4 O at 1.93–2.13 Å
Li ×1; neighbours 4 O at 1.84–1.97 Å
Fe ×1; neighbours 4 O at 1.84–1.91 Å
Fe ×1; neighbours 4 O at 1.84–1.91 Å
Fe ×1; neighbours 4 O at 1.87–1.91 Å
Fe ×1; neighbours 4 O at 1.85–1.91 Å
O ×1; neighbours 5 Li at 1.87–2.06 Å, 1 Fe at 1.89 Å
O ×1; neighbours 5 Li at 1.83–2.08 Å, 1 Fe at 1.84 Å
O ×1; neighbours 5 Li at 1.89–2.01 Å, 1 Fe at 1.91 Å
O ×1; neighbours 1 Fe at 1.89 Å, 5 Li at 1.89–2.08 Å
O ×1; neighbours 5 Li at 1.86–2.13 Å, 1 Fe at 1.90 Å
O ×1; neighbours 1 Fe at 1.89 Å, 5 Li at 1.93–2.06 Å
O ×1; neighbours 1 Fe at 1.88 Å, 5 Li at 1.90–2.12 Å
O ×1; neighbours 5 Li at 1.90–2.02 Å, 1 Fe at 1.91 Å
O ×1; neighbours 1 Fe at 1.90 Å, 5 Li at 1.95–1.97 Å
O ×1; neighbours 1 Fe at 1.87 Å, 5 Li at 1.91–2.21 Å
O ×1; neighbours 4 Li at 1.84–1.96 Å, 1 Fe at 1.85 Å
O ×1; neighbours 4 Li at 1.78–1.99 Å, 1 Fe at 1.84 Å
O ×1; neighbours 1 Fe at 1.88 Å, 5 Li at 1.89–2.09 Å
O ×1; neighbours 1 Fe at 1.91 Å, 5 Li at 1.93–2.00 Å
O ×1; neighbours 6 Li at 1.90–2.25 Å, 1 Fe at 1.91 Å
O ×1; neighbours 1 Fe at 1.89 Å, 6 Li at 1.91–2.45 Å
Volume 96.3 Å³ per formula unit, formation energy -460 kcal/mol

Al3H18C3P4N3O16
Space group P-1 (No. 2), 94 atoms in the conventional cell
Cell: a = 8.342 Å, b = 11.207 Å, c = 11.436 Å, α = 72.20 °, β = 89.62 °, γ = 85.22 °
Al ×2; neighbours 4 O at 1.73 Å
Al ×2; neighbours 4 O at 1.73 Å
Al ×2; neighbours 4 O at 1.73–1.75 Å
P ×2; neighbours 4 O at 1.49–1.55 Å
P ×2; neighbours 4 O at 1.50–1.55 Å
P ×2; neighbours 4 O at 1.50–1.54 Å
P ×2; neighbours 4 O at 1.51–1.54 Å
H ×2; neighbours 1 N at 1.04 Å
H ×2; neighbours 1 N at 1.03 Å
H ×2; neighbours 1 N at 1.03 Å
H ×2; neighbours 1 N at 1.04 Å
H ×2; neighbours 1 N at 1.04 Å
H ×2; neighbours 1 N at 1.03 Å
H ×2; neighbours 1 N at 1.03 Å
H ×2; neighbours 1 N at 1.04 Å
H ×2; neighbours 1 N at 1.04 Å
H ×2; neighbours 1 C at 1.09 Å
H ×2; neighbours 1 C at 1.08 Å
H ×2; neighbours 1 C at 1.09 Å
H ×2; neighbours 1 C at 1.09 Å
H ×2; neighbours 1 C at 1.09 Å
H ×2; neighbours 1 C at 1.08 Å
H ×2; neighbours 1 C at 1.08 Å
H ×2; neighbours 1 C at 1.09 Å
H ×2; neighbours 1 C at 1.09 Å
C ×2; neighbours 3 H at 1.08 Å, 1 N at 1.48 Å
C ×2; neighbours 3 H at 1.08 Å, 1 N at 1.48 Å
C ×2; neighbours 3 H at 1.08 Å, 1 N at 1.48 Å
N ×2; neighbours 3 H at 1.03 Å, 1 C at 1.48 Å
N ×2; neighbours 3 H at 1.03 Å, 1 C at 1.48 Å
N ×2; neighbours 3 H at 1.03 Å, 1 C at 1.48 Å
O ×2; neighbours 1 P at 1.49 Å
O ×2; neighbours 1 P at 1.54 Å, 1 Al at 1.73 Å
O ×2; neighbours 1 P at 1.54 Å, 1 Al at 1.74 Å
O ×2; neighbours 1 P at 1.55 Å, 1 Al at 1.74 Å
O ×2; neighbours 1 P at 1.53 Å, 1 Al at 1.75 Å
O ×2; neighbours 1 P at 1.53 Å, 1 Al at 1.73 Å
O ×2; neighbours 1 P at 1.54 Å, 1 Al at 1.74 Å
O ×2; neighbours 1 P at 1.50 Å
O ×2; neighbours 1 P at 1.53 Å, 1 Al at 1.73 Å
O ×2; neighbours 1 P at 1.53 Å, 1 Al at 1.73 Å
O ×2; neighbours 1 P at 1.54 Å, 1 Al at 1.73 Å
O ×2; neighbours 1 P at 1.51 Å
O ×2; neighbours 1 P at 1.50 Å
O ×2; neighbours 1 P at 1.54 Å, 1 Al at 1.73 Å
O ×2; neighbours 1 P at 1.55 Å, 1 Al at 1.74 Å
O ×2; neighbours 1 P at 1.54 Å, 1 Al at 1.73 Å
Volume 507.1 Å³ per formula unit, formation energy -1708 kcal/mol

K4Ti3S14
Space group C2/c (No. 15), 84 atoms in the conventional cell
Cell: a = 20.839 Å, b = 7.894 Å, c = 12.771 Å, β = 112.26 °
K ×8; neighbours 10 S at 3.10–3.59 Å
K ×8; neighbours 10 S at 3.16–3.81 Å
Ti ×8; neighbours 7 S at 2.28–2.65 Å
Ti ×4; neighbours 8 S at 2.43–2.58 Å
S ×8; neighbours 2 Ti at 2.28–2.48 Å, 3 K at 3.10–3.43 Å
S ×8; neighbours 1 S at 2.07 Å, 2 Ti at 2.49–2.56 Å, 2 K at 3.17–3.68 Å
S ×8; neighbours 1 S at 2.06 Å, 2 Ti at 2.43–2.65 Å, 2 K at 3.15–3.24 Å
S ×8; neighbours 1 S at 2.07 Å, 2 Ti at 2.45–2.58 Å, 3 K at 3.45–3.81 Å
S ×8; neighbours 1 S at 2.06 Å, 1 Ti at 2.46 Å, 3 K at 3.25–3.37 Å
S ×8; neighbours 1 S at 2.07 Å, 1 Ti at 2.38 Å, 4 K at 3.16–3.59 Å
S ×8; neighbours 1 S at 2.07 Å, 1 Ti at 2.46 Å, 3 K at 3.28–3.33 Å
Volume 486.1 Å³ per formula unit, formation energy -548 kcal/mol

RbAlH2P2O8
Space group R-3c (No. 167), 252 atoms in the conventional cell
Cell: a = 8.025 Å, c = 50.950 Å
Rb ×6; neighbours 12 O at 2.98–3.25 Å
Rb ×12; neighbours 12 O at 2.87–3.38 Å
Al ×6; neighbours 6 O at 1.89 Å
Al ×12; neighbours 6 O at 1.88–1.91 Å
P ×36; neighbours 4 O at 1.50–1.60 Å
H ×36; neighbours 1 O at 1.00 Å
O ×36; neighbours 1 P at 1.50 Å, 1 Al at 1.89 Å, 1 Rb at 3.25 Å
O ×36; neighbours 1 P at 1.52 Å, 1 Al at 1.88 Å, 1 Rb at 3.25 Å
O ×36; neighbours 1 P at 1.53 Å, 1 Al at 1.91 Å, 1 Rb at 3.21 Å
O ×36; neighbours 1 H at 1.00 Å, 1 P at 1.60 Å, 3 Rb at 2.87–3.38 Å
Volume 157.8 Å³ per formula unit, formation energy -804 kcal/mol
Same arrangement of atoms: RbFeH2P2O8